## Crystal structures (calculated, from a machine-learned potential, ±0.7 kcal/mol per atom)

Li2Mn3Cr3O12
Space group P2 (No. 3), 20 atoms in the conventional cell
Cell: a = 4.983 Å, b = 8.549 Å, c = 5.115 Å, β = 109.30 °
Li ×1 at 0.0000 0.4874 0.0000
Li ×1 at 0.5000 0.0045 0.0000
Mn ×1 at 0.0000 0.3323 0.5000
Mn ×1 at 0.0000 0.6690 0.5000
Mn ×1 at 0.0000 0.9997 0.5000
Cr ×1 at 0.5000 0.5016 0.5000
Cr ×1 at 0.5000 0.8306 0.5000
Cr ×1 at 0.5000 0.1695 0.5000
O ×2 at 0.7788 0.5017 0.2940
O ×2 at 0.7643 0.8366 0.2926
O ×2 at 0.7689 0.1624 0.2943
O ×2 at 0.2514 0.3378 0.2943
O ×2 at 0.2537 0.6701 0.2952
O ×2 at 0.2660 0.9941 0.2983
Volume 205.7 Å³ per formula unit, formation energy -946 kcal/mol

---

Li2MnCrO4
Space group C222_1 (No. 20), 32 atoms in the conventional cell
Cell: a = 5.718 Å, b = 8.401 Å, c = 5.719 Å
Li ×4 at 0.7546 0.0000 0.5000
Li ×4 at 0.0000 0.2529 0.2500
Mn ×4 at 0.0000 0.7454 0.2500
Cr ×4 at 0.2494 0.5000 0.0000
O ×8 at 0.7628 0.2664 0.5157
O ×4 at 0.0000 0.9796 0.2500
O ×4 at 0.0000 0.4869 0.7500
Volume 68.7 Å³ per formula unit, formation energy -421 kcal/mol

---

Li24MnCr11O36
Space group C2 (No. 5), 144 atoms in the conventional cell
Cell: a = 14.946 Å, b = 8.448 Å, c = 9.521 Å, β = 98.87 °
Li ×4 at 0.5835 0.4059 0.7490
Li ×2 at 0.5000 0.2496 0.5000
Li ×4 at 0.5832 0.2502 0.2503
Li ×4 at 0.6667 0.2502 0.9997
Li ×4 at 0.5830 0.0903 0.7514
Li ×4 at 0.7502 0.2508 0.7500
Li ×4 at 0.7516 0.0937 0.2517
Li ×4 at 0.5808 0.9072 0.2475
Li ×2 at 0.5000 0.7533 0.0000
Li ×4 at 0.7499 0.9070 0.7499
Li ×4 at 0.5827 0.7506 0.7507
Li ×4 at 0.6665 0.7502 0.4994
Li ×4 at 0.5839 0.5935 0.2503
Mn ×2 at 0.5000 0.0828 0.0000
Cr ×2 at 0.5000 0.4244 0.0000
Cr ×2 at 0.5000 0.9223 0.5000
Cr ×4 at 0.6666 0.0775 0.5000
Cr ×4 at 0.6650 0.9212 0.9984
Cr ×4 at 0.8326 0.0771 0.0001
Cr ×2 at 0.0000 0.0775 0.5000
Cr ×4 at 0.8333 0.9223 0.5002
O ×4 at 0.5454 0.4310 0.3862
O ×4 at 0.5355 0.2494 0.8865
O ×4 at 0.6314 0.2499 0.6132
O ×4 at 0.7021 0.2500 0.3863
O ×4 at 0.5454 0.0687 0.3864
O ×4 at 0.6182 0.0708 0.1110
O ×4 at 0.6213 0.9309 0.6133
O ×4 at 0.5451 0.9279 0.8860
O ×4 at 0.7879 0.0688 0.6138
O ×4 at 0.7117 0.0686 0.8865
O ×4 at 0.5354 0.7498 0.3866
O ×4 at 0.7122 0.9316 0.3861
O ×4 at 0.8787 0.0686 0.3864
O ×4 at 0.7870 0.9319 0.1137
O ×4 at 0.6318 0.7501 0.1135
O ×4 at 0.7022 0.7503 0.8863
O ×4 at 0.8787 0.9316 0.8864
O ×4 at 0.5458 0.5676 0.8859
Volume 593.9 Å³ per formula unit, formation energy -3708 kcal/mol

---

Li24MnCr11O36
Space group P1 (No. 1), 72 atoms in the conventional cell
Cell: a = 4.982 Å, b = 10.360 Å, c = 12.731 Å, α = 112.89 °, β = 96.63 °, γ = 95.66 °
Li: neighbours 6 O at 2.01–2.22 Å
Mn: neighbours 6 O at 1.89–1.92 Å
Cr: neighbours 6 O at 1.83–1.97 Å
O: neighbours 1 to 2 Cr at 1.83–1.97 Å, 4 Li at 2.01–2.22 Å, 0 to 1 Mn at 1.89–1.92 Å
Volume 593.9 Å³ per formula unit, formation energy -3707 kcal/mol

---

Li4MnCr3O8
Space group C2/m (No. 12), 32 atoms in the conventional cell
Cell: a = 10.161 Å, b = 5.747 Å, c = 5.792 Å, β = 124.52 °
Li ×2 at 0.0000 0.5000 0.0000
Li ×4 at 0.7500 0.7500 0.0000
Li ×2 at 0.5000 0.5000 0.0000
Mn ×2 at 0.5000 0.5000 0.5000
Cr ×4 at 0.7500 0.2500 0.5000
Cr ×2 at 0.5000 0.0000 0.5000
O ×4 at 0.7384 0.0000 0.7257
O ×8 at 0.9892 0.7561 0.7203
O ×4 at 0.7571 0.5000 0.7413
Volume 139.4 Å³ per formula unit, formation energy -866 kcal/mol

---

Li5MnCr3O8
Space group R-3m (No. 166), 51 atoms in the conventional cell
Cell: a = 5.886 Å, c = 14.888 Å
Li ×6 at 0.3333 0.6667 0.6022
Li ×9 at 0.5000 0.0000 0.5000
Mn ×3 at 0.0000 0.0000 0.5000
Cr ×9 at 0.1667 0.8333 0.3333
O ×6 at 0.3333 0.6667 0.4082
O ×18 at 0.6805 0.8402 0.5909
Volume 148.9 Å³ per formula unit, formation energy -872 kcal/mol
Same arrangement of atoms: Li5Cr3VO8, Li5Cr3FeO8

---

Li4MnCr3P4O16
Space group Pm (No. 6), 28 atoms in the conventional cell
Cell: a = 4.691 Å, b = 6.190 Å, c = 10.120 Å, β = 90.64 °
Li ×2 at 0.0054 0.7523 0.9967
Li ×2 at 0.4959 0.2472 0.5027
Mn ×1 at 0.0356 0.0000 0.2817
Cr ×1 at 0.4473 0.0000 0.7842
Cr ×1 at 0.5534 0.5000 0.2164
Cr ×1 at 0.9476 0.5000 0.7160
P ×1 at 0.0887 0.5000 0.4077
P ×1 at 0.4177 0.5000 0.9067
P ×1 at 0.5875 0.0000 0.0893
P ×1 at 0.9075 0.0000 0.5956
O ×1 at 0.1961 0.5000 0.5523
O ×2 at 0.2224 0.7000 0.3414
O ×1 at 0.2339 0.0000 0.6019
O ×1 at 0.2634 0.0000 0.0921
O ×2 at 0.2824 0.6986 0.8393
O ×1 at 0.3098 0.5000 0.0502
O ×1 at 0.7038 0.0000 0.9474
O ×2 at 0.7228 0.1970 0.1600
O ×1 at 0.7435 0.5000 0.8990
O ×1 at 0.7631 0.5000 0.3980
O ×2 at 0.7781 0.1990 0.6640
O ×1 at 0.7870 0.0000 0.4536
Volume 293.8 Å³ per formula unit, formation energy -1609 kcal/mol

---

Li6Mn3CrP6O24
Space group P1 (No. 1), 40 atoms in the conventional cell
Cell: a = 8.420 Å, b = 8.436 Å, c = 8.457 Å, α = 119.76 °, β = 118.52 °, γ = 90.25 °
Li ×1 at 0.9623 0.9478 0.7611
Li ×1 at 0.2428 0.7153 0.0783
Li ×1 at 0.4803 0.5141 0.9450
Li ×1 at 0.7523 0.2966 0.9521
Li ×1 at 0.3857 0.2232 0.1210
Li ×1 at 0.0266 0.0581 0.2469
Mn ×1 at 0.8553 0.5893 0.7342
Mn ×1 at 0.6465 0.9425 0.2983
Mn ×1 at 0.3555 0.0622 0.7144
Cr ×1 at 0.1498 0.4306 0.2928
P ×1 at 0.9351 0.7342 0.2034
P ×1 at 0.5311 0.7548 0.4998
P ×1 at 0.2402 0.7606 0.7918
P ×1 at 0.7696 0.2516 0.2415
P ×1 at 0.4763 0.2686 0.5211
P ×1 at 0.0745 0.2718 0.8212
O ×1 at 0.8965 0.1010 0.6228
O ×1 at 0.7450 0.0533 0.2077
O ×1 at 0.9181 0.7631 0.0286
O ×1 at 0.5044 0.1249 0.3407
O ×1 at 0.7502 0.7303 0.2010
O ×1 at 0.9636 0.5406 0.1568
O ×1 at 0.7347 0.7573 0.6154
O ×1 at 0.4970 0.8114 0.3400
O ×1 at 0.3982 0.7307 0.9542
O ×1 at 0.8369 0.4086 0.4720
O ×1 at 0.9185 0.2507 0.1830
O ×1 at 0.6236 0.4652 0.6652
O ×1 at 0.3870 0.5558 0.3586
O ×1 at 0.0813 0.7661 0.8382
O ×1 at 0.1743 0.6115 0.5610
O ×1 at 0.5951 0.2671 0.0781
O ×1 at 0.5021 0.2191 0.6835
O ×1 at 0.2723 0.2720 0.4020
O ×1 at 0.0567 0.4669 0.8763
O ×1 at 0.2518 0.2656 0.8051
O ×1 at 0.4987 0.8997 0.6746
O ×1 at 0.1185 0.2439 0.0067
O ×1 at 0.2874 0.9651 0.8451
O ×1 at 0.1042 0.9090 0.4115
Volume 434.7 Å³ per formula unit, formation energy -2287 kcal/mol